# Relaxed crystal structure (calculated, machine-learned potential, ±0.7 kcal/mol per atom)

### KNdTiO4
Space group Pbcm (No. 57), 28 atoms in the conventional cell
Cell: a = 13.135 Å, b = 5.418 Å, c = 5.380 Å
K ×4; neighbours 9 O at 2.69–3.17 Å
Nd ×4; neighbours 9 O at 2.27–3.04 Å
Ti ×4; neighbours 6 O at 1.74–2.46 Å
O ×4; neighbours 5 Nd at 2.27–3.04 Å, 1 Ti at 2.46 Å
O ×4; neighbours 2 Ti at 1.95 Å, 2 Nd at 2.48 Å, 2 K at 2.97 Å
O ×4; neighbours 1 Ti at 1.74 Å, 5 K at 2.69–2.76 Å
O ×4; neighbours 2 Ti at 1.96 Å, 2 Nd at 2.45 Å, 2 K at 3.17 Å
Volume 95.7 Å³ per formula unit, formation energy −529 kcal/mol